KSrPrNbO6 polymorphs (calculated, ±6 kJ/mol)

A) P4_2nm, 142.4 Å³ per formula unit, energy above the lowest 0.0 kJ/mol; a = 8.316 Å, c = 8.238 Å
   K: 12 O at 2.74–3.19 Å
   Sr: 12 O at 2.53–3.37 Å
   Pr: 6 O at 2.14–2.27 Å
   Nb: 6 O at 1.93–2.05 Å
   O: 1 Nb at 1.93–2.05 Å, 1 Pr at 2.14–2.27 Å, 2 Sr at 2.53–3.37 Å, 2 K at 2.74–3.19 Å
B) F-43m, 144.8 Å³ per formula unit, energy above the lowest 30.4 kJ/mol; a = 8.336 Å
   K: 12 O at 2.95 Å
   Sr: 12 O at 2.95 Å
   Pr: 6 O at 2.19 Å
   Nb: 6 O at 1.98 Å
   O: 1 Nb at 1.98 Å, 1 Pr at 2.19 Å, 2 K at 2.95 Å, 2 Sr at 2.95 Å